# Relaxed crystal structure (computed, ±0.03 eV/atom)

### NaInGe4O12
Space group Amm2 (No. 38), 36 atoms in the conventional cell
Cell: a = 7.398 Å, b = 7.376 Å, c = 7.149 Å
Na ×2 at 0.0000 0.5000 0.5219; neighbours 8 O at 2.20–2.89 Å
In ×2 at 0.5000 0.5000 0.9708; neighbours 10 O at 2.18–2.76 Å
Ge ×8 at 0.7602 0.2631 0.7466; neighbours 6 O at 1.78–1.99 Å
O ×8 at 0.7147 0.7010 0.0003; neighbours 2 Ge at 1.85 Å, 1 In at 2.18 Å
O ×4 at 0.6957 0.5000 0.7126; neighbours 2 Ge at 1.83 Å, 1 In at 2.35 Å, 1 Na at 2.63 Å
O ×4 at 0.7905 0.5000 0.3028; neighbours 2 Ge at 1.99 Å, 1 Na at 2.20 Å
O ×4 at 0.5000 0.6936 0.2493; neighbours 2 Ge at 1.99 Å, 2 In at 2.45–2.76 Å
O ×4 at 0.0000 0.2764 0.7356; neighbours 2 Ge at 1.78 Å, 2 Na at 2.25–2.89 Å
Volume 195.1 Å³ per formula unit, formation energy -1.288 eV/atom

---

# Relaxed crystal structure (±0.03 eV per atom)

NaInGe2O6
Space group C2/c (No. 15), 40 atoms in the conventional cell
Cell: a = 10.196 Å, b = 9.104 Å, c = 5.578 Å, β = 107.31 °
Na ×4 at 0.0000 0.3031 0.2500; neighbours 8 O at 2.43–2.85 Å
In ×4 at 0.0000 0.8998 0.2500; neighbours 6 O at 2.08–2.20 Å
Ge ×8 at 0.7911 0.5910 0.2463; neighbours 4 O at 1.71–1.77 Å
O ×8 at 0.8565 0.7625 0.3330; neighbours 1 Ge at 1.71 Å, 1 In at 2.08 Å, 1 Na at 2.43 Å
O ×8 at 0.6121 0.5828 0.1430; neighbours 1 Ge at 1.74 Å, 2 In at 2.16–2.20 Å, 1 Na at 2.47 Å
O ×8 at 0.8597 0.5193 0.0160; neighbours 2 Ge at 1.76 Å, 2 Na at 2.55–2.85 Å
Volume 123.6 Å³ per formula unit, formation energy -20.53 eV per formula unit